Crystal structures (computed, from a machine-learned potential, ±0.05 eV per atom)

### Sm6Ni2Si3
Space group Pm (No. 6), 22 atoms in the conventional cell
Cell: a = 11.491 Å, b = 4.252 Å, c = 11.601 Å, β = 117.03 °
Sm ×1 at 0.7485 0.0000 0.7314; neighbours 1 Ni at 2.63 Å, 3 Si at 2.91–3.03 Å, 10 Sm at 3.42–4.25 Å
Sm ×1 at 0.9981 0.0000 0.2140; neighbours 4 Ni at 2.84–3.11 Å, 2 Si at 2.99 Å, 11 Sm at 3.44–4.25 Å
Sm ×1 at 0.2342 0.0000 0.0313; neighbours 4 Ni at 2.85–3.23 Å, 2 Si at 3.06 Å, 11 Sm at 3.50–4.25 Å
Sm ×1 at 0.2560 0.5000 0.2805; neighbours 3 Ni at 2.68–2.84 Å, 1 Si at 3.08 Å, 10 Sm at 3.44–4.25 Å
Sm ×1 at 0.0068 0.5000 0.7785; neighbours 5 Ni at 2.91–3.15 Å, 1 Si at 3.20 Å, 11 Sm at 3.49–4.25 Å
Sm ×1 at 0.7683 0.5000 0.9711; neighbours 3 Ni at 2.93–3.14 Å, 3 Si at 3.07–3.15 Å, 11 Sm at 3.42–4.25 Å
Sm ×1 at 0.6266 0.0000 0.1301; neighbours 7 Si at 2.97–3.13 Å, 10 Sm at 3.63–4.25 Å
Sm ×1 at 0.5191 0.0000 0.3795; neighbours 6 Si at 2.99–3.13 Å, 1 Ni at 3.27 Å, 10 Sm at 3.44–4.25 Å
Sm ×1 at 0.8657 0.0000 0.4755; neighbours 6 Si at 3.01–3.13 Å, 1 Ni at 3.22 Å, 10 Sm at 3.58–4.25 Å
Sm ×1 at 0.3726 0.5000 0.8703; neighbours 5 Si at 2.98–3.10 Å, 2 Ni at 3.17 Å, 10 Sm at 3.61–4.25 Å
Sm ×1 at 0.4792 0.5000 0.6213; neighbours 5 Si at 3.00–3.19 Å, 2 Ni at 3.12 Å, 10 Sm at 3.48–4.25 Å
Sm ×1 at 0.1341 0.5000 0.5235; neighbours 3 Si at 2.98–3.28 Å, 4 Ni at 3.01–3.11 Å, 10 Sm at 3.58–4.25 Å
Si ×1 at 0.3254 0.0000 0.6733; neighbours 2 Ni at 2.37 Å, 1 Si at 2.47 Å, 6 Sm at 2.98 Å
Si ×1 at 0.6697 0.5000 0.3244; neighbours 3 Si at 2.40 Å, 6 Sm at 2.97–3.01 Å
Si ×1 at 0.5554 0.0000 0.8427; neighbours 1 Si at 2.47 Å, 8 Sm at 3.03–3.14 Å
Si ×1 at 0.7150 0.5000 0.5479; neighbours 1 Si at 2.40 Å, 8 Sm at 2.91–3.20 Å
Si ×1 at 0.8469 0.5000 0.2692; neighbours 1 Si at 2.40 Å, 8 Sm at 2.99–3.28 Å
Si ×1 at 0.4459 0.5000 0.1596; neighbours 1 Si at 2.41 Å, 8 Sm at 3.06–3.13 Å
Ni ×1 at 0.9612 0.0000 0.9547; neighbours 2 Ni at 2.38 Å, 7 Sm at 2.63–3.15 Å
Ni ×1 at 0.0486 0.5000 0.0462; neighbours 2 Ni at 2.38 Å, 7 Sm at 2.68–3.11 Å
Ni ×1 at 0.2745 0.0000 0.4502; neighbours 1 Si at 2.38 Å, 8 Sm at 2.84–3.27 Å
Ni ×1 at 0.1482 0.0000 0.7249; neighbours 1 Si at 2.37 Å, 8 Sm at 2.91–3.23 Å
Volume 252.4 Å³ per formula unit, formation energy -6.30 eV per formula unit

### Tl3MgNbS4
Space group P1 (No. 1), 9 atoms in the conventional cell
Cell: a = 6.438 Å, b = 6.582 Å, c = 6.970 Å, α = 104.07 °, β = 101.62 °, γ = 119.14 °
Mg ×1 at 0.3160 0.6964 0.0141; neighbours 4 S at 2.43–2.51 Å
Nb ×1 at 0.0341 0.9730 0.0136; neighbours 4 S at 2.29–2.38 Å
Tl ×1 at 0.9102 0.0753 0.5611; neighbours 5 S at 3.09–3.58 Å
Tl ×1 at 0.3838 0.5603 0.5245; neighbours 4 S at 2.92–3.59 Å
Tl ×1 at 0.5260 0.2015 0.7458; neighbours 5 S at 3.06–3.32 Å
S ×1 at 0.4293 0.1146 0.2459; neighbours 1 Nb at 2.29 Å, 1 Mg at 2.48 Å, 3 Tl at 3.27–3.58 Å
S ×1 at 0.0113 0.6831 0.7146; neighbours 1 Nb at 2.38 Å, 1 Mg at 2.51 Å, 6 Tl at 3.29–3.59 Å
S ×1 at 0.0255 0.3349 0.0839; neighbours 1 Nb at 2.34 Å, 1 Mg at 2.45 Å, 3 Tl at 2.92–3.38 Å
S ×1 at 0.7040 0.7010 0.0964; neighbours 1 Nb at 2.31 Å, 1 Mg at 2.43 Å, 2 Tl at 3.06–3.09 Å
Volume 231.7 Å³ per formula unit, formation energy -5.45 eV per formula unit

### Tm5Si3
Space group P6_3/mcm (No. 193), 16 atoms in the conventional cell
Cell: a = 8.258 Å, c = 6.181 Å
Tm ×4 at 0.6667 0.3333 0.0000; neighbours 6 Si at 2.97 Å, 8 Tm at 3.09–3.54 Å
Tm ×6 at 0.7559 0.7559 0.7500; neighbours 5 Si at 2.85–3.33 Å, 10 Tm at 3.49–3.69 Å
Si ×6 at 0.3947 0.3947 0.7500; neighbours 9 Tm at 2.85–3.33 Å
Volume 182.5 Å³ per formula unit, formation energy -6.10 eV per formula unit

### SiP4N2O13
Space group P-1 (No. 2), 40 atoms in the conventional cell
Cell: a = 4.906 Å, b = 7.583 Å, c = 15.114 Å, α = 84.00 °, β = 87.95 °, γ = 83.20 °
Si ×2 at 0.8899 0.1082 0.2590; neighbours 6 O at 1.72–1.79 Å
P ×2 at 0.3706 0.2893 0.1717; neighbours 4 O at 1.49–1.58 Å
P ×2 at 0.0967 0.4294 0.3255; neighbours 4 O at 1.44–1.63 Å
P ×2 at 0.7697 0.7314 0.2319; neighbours 4 O at 1.45–1.62 Å
P ×2 at 0.4110 0.9273 0.3497; neighbours 4 O at 1.49–1.58 Å
N ×2 at 0.2669 0.7498 0.4908; neighbours 1 O at 1.36 Å
N ×2 at 0.5455 0.4372 0.0262; neighbours 1 N at 1.23 Å, 1 O at 1.42 Å
O ×2 at 0.3118 0.3866 0.0757; neighbours 1 N at 1.42 Å, 1 P at 1.58 Å
O ×2 at 0.1730 0.1509 0.1877; neighbours 1 P at 1.51 Å, 1 Si at 1.77 Å
O ×2 at 0.6658 0.2140 0.1759; neighbours 1 P at 1.49 Å, 1 Si at 1.76 Å
O ×2 at 0.3007 0.4322 0.2381; neighbours 2 P at 1.55–1.63 Å
O ×2 at 0.2477 0.3983 0.4068; neighbours 1 P at 1.44 Å
O ×2 at 0.8881 0.3068 0.3051; neighbours 1 P at 1.52 Å, 1 Si at 1.72 Å
O ×2 at 0.9437 0.6264 0.3120; neighbours 2 P at 1.59 Å
O ×2 at 0.7363 0.6281 0.1588; neighbours 1 P at 1.45 Å
O ×2 at 0.8871 0.9080 0.2129; neighbours 1 P at 1.52 Å, 1 Si at 1.74 Å
O ×2 at 0.4805 0.7794 0.2848; neighbours 2 P at 1.57–1.62 Å
O ×2 at 0.4660 0.8385 0.4477; neighbours 1 N at 1.36 Å, 1 P at 1.58 Å
O ×2 at 0.6085 0.0638 0.3320; neighbours 1 P at 1.50 Å, 1 Si at 1.78 Å
O ×2 at 0.1137 0.9963 0.3433; neighbours 1 P at 1.49 Å, 1 Si at 1.79 Å
Volume 277.6 Å³ per formula unit, formation energy -36.69 eV per formula unit

### FeOF
Space group Ama2 (No. 40), 24 atoms in the conventional cell
Cell: a = 6.021 Å, b = 6.549 Å, c = 6.553 Å
Fe ×4 at 0.7500 0.0349 0.0220; neighbours 3 O at 1.86–1.90 Å, 3 F at 2.10–2.13 Å
Fe ×4 at 0.5000 0.5000 0.9815; neighbours 3 O at 1.88–1.92 Å, 3 F at 2.04–2.10 Å
O ×4 at 0.5000 0.5000 0.6944; neighbours 3 Fe at 1.88 Å
O ×4 at 0.2500 0.6812 0.0034; neighbours 3 Fe at 1.86–1.92 Å
F ×4 at 0.7500 0.7103 0.9966; neighbours 3 Fe at 2.04–2.13 Å
F ×4 at 0.5000 0.5000 0.3021; neighbours 3 Fe at 2.10 Å
Volume 32.3 Å³ per formula unit, formation energy -6.26 eV per formula unit

### MgBi2
Space group Immm (No. 71), 6 atoms in the conventional cell
Cell: a = 3.422 Å, b = 4.192 Å, c = 11.898 Å
Mg ×2 at 0.0000 0.0000 0.5000; neighbours 8 Bi at 3.15 Å, 2 Mg at 3.42 Å
Bi ×4 at 0.0000 0.0000 0.8640; neighbours 4 Mg at 3.15 Å, 3 Bi at 3.24–3.42 Å
Volume 85.4 Å³ per formula unit, formation energy -0.24 eV per formula unit